# Relaxed crystal structure (calculated, machine-learned potential, ±1.2 kcal/mol per atom)

### YbPtIn
Space group P-62m (No. 189), 9 atoms in the conventional cell
Cell: a = 7.457 Å, c = 3.929 Å
Yb ×3 at 0.4069 0.0000 0.0000; neighbours 5 Pt at 3.00–3.03 Å, 6 In at 3.18–3.31 Å, 6 Yb at 3.92 Å
In ×3 at 0.7419 0.0000 0.5000; neighbours 4 Pt at 2.75–2.81 Å, 6 Yb at 3.18–3.31 Å, 2 In at 3.33 Å
Pt ×2 at 0.3333 0.6667 0.5000; neighbours 3 In at 2.81 Å, 6 Yb at 3.00 Å
Pt ×1 at 0.0000 0.0000 0.0000; neighbours 6 In at 2.75 Å, 3 Yb at 3.03 Å
Volume 63.1 Å³ per formula unit, formation energy -62 kcal/mol